## PmTm3 polymorphs (calculated, ±0.6 kcal/mol)

a) P6_3/mmc, 122.2 Å³ per formula unit, relative energy 0.0 kcal/mol; a = 7.083 Å, c = 5.626 Å
   Pm (0.333, 0.667, 0.750): 12 Tm at 3.49–3.54 Å, 6 Pm at 4.96 Å
   Tm (0.166, 0.331, 0.250): 8 Tm at 3.47–3.56 Å, 4 Pm at 3.49–3.54 Å
b) I4/mmm, 121.2 Å³ per formula unit, relative energy 2.5 kcal/mol; a = 4.957 Å, c = 9.870 Å
   Pm (0.000, 0.000, 0.000): 12 Tm at 3.50 Å, 4 Pm at 4.96 Å
   Tm (0.500, 0.000, 0.750): 4 Pm at 3.50 Å, 8 Tm at 3.50 Å
   Tm (0.000, 0.000, 0.500): 8 Tm at 3.50 Å, 4 Pm at 3.50 Å
c) Pm-3m, 121.3 Å³ per formula unit, relative energy 2.5 kcal/mol; a = 4.951 Å
   Pm (0.500, 0.500, 0.500): 12 Tm at 3.50 Å, 6 Pm at 4.95 Å
   Tm (0.000, 0.500, 0.000): 4 Pm at 3.50 Å, 8 Tm at 3.50 Å

---

## YbPm3 polymorphs (±7 meV/atom)

A) I4/mmm, 131.3 Å³ per formula unit, energy above the lowest 10 meV/atom
   Yb: 12 Pm at 3.59 Å
   Pm: 4 Yb at 3.59 Å, 8 Pm at 3.59 Å
   Pm: 8 Pm at 3.59 Å, 4 Yb at 3.59 Å

B) P6_3/mmc, 132.6 Å³ per formula unit, energy above the lowest 0 meV/atom
   Yb: 12 Pm at 3.60–3.62 Å
   Pm: 8 Pm at 3.58–3.65 Å, 4 Yb at 3.60–3.62 Å

---

## Isostructural Pm2ZnT, T = Al, Ga, In and Tl, Fm-3m (No. 225) (±1.2 kcal/mol per atom)

| compound | a (Å) | volume per formula unit (Å³) | T–Pm distance (Å) | formation energy (kcal/mol) |
| --- | --- | --- | --- | --- |
| Pm2ZnAl | 7.280 | 96.4 | 3.15 | -38 |
| Pm2ZnGa | 7.223 | 94.2 | 3.13 | -49 |
| Pm2ZnIn | 7.446 | 103.2 | 3.22 | -45 |
| Pm2ZnTl | 7.475 | 104.4 | 3.24 | -41 |